# Polymorphs of La2ThTaCl3O6 (computed, ±2 kcal/mol)

A) Pm, 204.3 Å³ per formula unit, energy above the lowest 0.6 kcal/mol
   La: 6 O at 2.41–2.71 Å, 4 Cl at 2.93–3.07 Å
   Th: 6 O at 2.29–2.66 Å, 4 Cl at 2.99–3.09 Å
   Ta: 6 O at 1.97–2.00 Å
   Cl: 2 to 4 La at 2.93–3.07 Å, 0 to 2 Th at 2.99–3.09 Å
   O: 1 Ta at 1.97–2.00 Å, 0 to 2 Th at 2.29–2.66 Å, 1 to 3 La at 2.41–2.71 Å

B) Pm, 204.1 Å³ per formula unit, energy above the lowest 0.0 kcal/mol
   La: 6 O at 2.41–2.72 Å, 4 Cl at 2.96–3.08 Å
   Th: 6 O at 2.28–2.63 Å, 4 Cl at 3.00–3.10 Å
   Ta: 6 O at 1.95–2.02 Å
   Cl: 1 to 4 La at 2.96–3.08 Å, 0 to 3 Th at 3.00–3.10 Å
   O: 1 Ta at 1.95–2.02 Å, 1 to 3 La at 2.41–2.72 Å, 0 to 2 Th at 2.28–2.63 Å

* * *

# Polymorphs of La2ZnAl (±0.6 kcal/mol)

a) P4/mmm, 106.7 Å³ per formula unit, energy above the lowest 0.0 kcal/mol; a = 3.738 Å, c = 7.635 Å
   La (0.500, 0.500, 0.748): 4 Zn at 3.25 Å, 4 Al at 3.27 Å, 6 La at 3.74–3.85 Å
   Al (0.000, 0.000, 0.000): 8 La at 3.27 Å
   Zn (0.000, 0.000, 0.500): 8 La at 3.25 Å

b) Pmm2, 107.0 Å³ per formula unit, energy above the lowest 0.4 kcal/mol; a = 3.746 Å, b = 5.341 Å, c = 5.347 Å
   La (0.000, 0.500, 0.879): 4 Zn at 3.25–3.28 Å, 4 Al at 3.26 Å, 6 La at 3.75–3.81 Å
   La (0.000, 0.000, 0.370): 4 Al at 3.26 Å, 4 Zn at 3.26 Å, 6 La at 3.75–3.81 Å
   Al (0.500, 0.000, 0.869): 8 La at 3.26 Å
   Zn (0.500, 0.500, 0.382): 8 La at 3.25–3.28 Å